# Relaxed crystal structures (computed, from a machine-learned potential, ±0.05 eV/atom)

SrFeMoO5
Space group P1 (No. 1), 8 atoms in the conventional cell
Cell: a = 4.746 Å, b = 4.785 Å, c = 5.900 Å, α = 111.74 °, β = 109.03 °, γ = 93.02 °
Sr ×1 at 0.7765 0.6658 0.5101
Fe ×1 at 0.0759 0.0865 0.1414
Mo ×1 at 0.4352 0.4554 0.8905
O ×1 at 0.1097 0.1521 0.8123
O ×1 at 0.6941 0.2896 0.0746
O ×1 at 0.2694 0.3866 0.5189
O ×1 at 0.3738 0.7597 0.1477
O ×1 at 0.7682 0.7072 0.9104
Volume 115.3 Å³ per formula unit, formation energy -2.107 eV/atom

Sr2FeMoO6
Space group Fm-3m (No. 225), 40 atoms in the conventional cell
Cell: a = 7.856 Å
Sr ×8 at 0.2500 0.7500 0.7500
Fe ×4 at 0.0000 0.5000 0.0000
Mo ×4 at 0.0000 0.0000 0.0000
O ×24 at 0.0000 0.0000 0.2454
Volume 121.2 Å³ per formula unit, formation energy -2.590 eV/atom

Sr4Fe2MoWO12
Space group P-1 (No. 2), 20 atoms in the conventional cell
Cell: a = 5.537 Å, b = 5.572 Å, c = 9.615 Å, α = 73.83 °, β = 73.29 °, γ = 60.22 °
Sr ×2 at 0.6265 0.6265 0.6209
Sr ×2 at 0.1233 0.1235 0.1295
Fe ×2 at 0.2523 0.2526 0.7445
Mo ×1 at 0.0000 0.0000 0.5000
W ×1 at 0.5000 0.5000 0.0000
O ×2 at 0.3758 0.8635 0.8797
O ×2 at 0.8800 0.3680 0.3753
O ×2 at 0.1712 0.1056 0.6082
O ×2 at 0.6745 0.6063 0.1018
O ×2 at 0.1555 0.6373 0.1386
O ×2 at 0.6455 0.1414 0.6396
Volume 243.3 Å³ per formula unit, formation energy -2.646 eV/atom

TlFeMo2O8
Space group Pnma (No. 62), 48 atoms in the conventional cell
Cell: a = 14.638 Å, b = 5.686 Å, c = 8.683 Å
Tl ×4 at 0.3787 0.2500 0.4404
Fe ×4 at 0.8853 0.7500 0.6947
Mo ×4 at 0.7191 0.7500 0.0019
Mo ×4 at 0.9657 0.7500 0.2943
O ×4 at 0.0478 0.2500 0.5045
O ×8 at 0.5284 0.0015 0.2714
O ×4 at 0.6757 0.2500 0.3968
O ×8 at 0.2021 0.4890 0.3873
O ×4 at 0.3655 0.2500 0.1346
O ×4 at 0.8607 0.7500 0.2040
Volume 180.7 Å³ per formula unit, formation energy -1.801 eV/atom

FeVMoO7
Space group P-1 (No. 2), 20 atoms in the conventional cell
Cell: a = 5.553 Å, b = 6.663 Å, c = 7.902 Å, α = 96.49 °, β = 90.44 °, γ = 101.14 °
V ×2 at 0.6893 0.7579 0.3347
Fe ×2 at 0.1721 0.6911 0.5952
Mo ×2 at 0.7055 0.7877 0.8922
O ×2 at 0.7739 0.0492 0.9064
O ×2 at 0.4343 0.7022 0.7650
O ×2 at 0.9399 0.6889 0.7846
O ×2 at 0.2057 0.9927 0.6121
O ×2 at 0.1099 0.3770 0.5738
O ×2 at 0.4119 0.6939 0.4125
O ×2 at 0.6664 0.7004 0.1064
Volume 142.4 Å³ per formula unit, formation energy -2.013 eV/atom

Zn3Fe4Mo6O24
Space group P1 (No. 1), 37 atoms in the conventional cell
Cell: a = 7.113 Å, b = 8.008 Å, c = 9.770 Å, α = 103.35 °, β = 103.87 °, γ = 103.31 °
Zn ×1 at 0.0383 0.5028 0.5303
Zn ×1 at 0.2763 0.2882 0.7712
Zn ×1 at 0.7172 0.7143 0.2241
Fe ×1 at 0.3792 0.9510 0.6112
Fe ×1 at 0.6236 0.0552 0.3894
Fe ×1 at 0.0593 0.2345 0.0130
Fe ×1 at 0.9379 0.7649 0.9878
Mo ×1 at 0.7705 0.3144 0.7182
Mo ×1 at 0.2287 0.6848 0.2850
Mo ×1 at 0.8985 0.9175 0.6691
Mo ×1 at 0.3951 0.7284 0.8932
Mo ×1 at 0.1032 0.0795 0.3315
Mo ×1 at 0.5953 0.2686 0.0990
O ×1 at 0.8644 0.6957 0.5761
O ×1 at 0.1517 0.3022 0.4315
O ×1 at 0.2595 0.5235 0.7391
O ×1 at 0.7115 0.4762 0.2418
O ×1 at 0.8016 0.3101 0.5318
O ×1 at 0.2139 0.6934 0.4768
O ×1 at 0.6763 0.9862 0.5955
O ×1 at 0.3244 0.0091 0.4031
O ×1 at 0.6280 0.7170 0.0081
O ×1 at 0.3588 0.2718 0.9807
O ×1 at 0.4938 0.7701 0.2934
O ×1 at 0.5013 0.2328 0.7028
O ×1 at 0.1306 0.0283 0.6417
O ×1 at 0.0715 0.0777 0.1466
O ×1 at 0.9290 0.9236 0.8552
O ×1 at 0.5594 0.1031 0.1881
O ×1 at 0.4397 0.8995 0.8122
O ×1 at 0.1599 0.4596 0.1724
O ×1 at 0.8384 0.5412 0.8283
O ×1 at 0.9922 0.2431 0.8042
O ×1 at 0.0063 0.7570 0.1967
O ×1 at 0.2360 0.7637 0.9991
O ×1 at 0.7607 0.2378 0.9957
O ×1 at 0.8677 0.9730 0.3562
Volume 501.1 Å³ per formula unit, formation energy -1.801 eV/atom

MoFeP
Space group Pnma (No. 62), 12 atoms in the conventional cell
Cell: a = 5.896 Å, b = 3.650 Å, c = 6.732 Å
Fe ×4 at 0.8595 0.2500 0.0623
Mo ×4 at 0.9722 0.2500 0.6721
P ×4 at 0.2315 0.2500 0.1215
Volume 36.2 Å³ per formula unit, formation energy -0.568 eV/atom

FeMo2Re2S8
Space group Imm2 (No. 44), 26 atoms in the conventional cell
Cell: a = 6.771 Å, b = 6.843 Å, c = 9.635 Å
Fe ×2 at 0.5000 0.5000 0.4992
Re ×4 at 0.7068 0.5000 0.8960
Mo ×4 at 0.5000 0.2945 0.1022
S ×4 at 0.5000 0.7678 0.8637
S ×4 at 0.2285 0.5000 0.1335
S ×4 at 0.0000 0.2781 0.8652
S ×4 at 0.2297 0.5000 0.6398
Volume 223.2 Å³ per formula unit, formation energy -0.722 eV/atom